# MgScMo3O8 polymorphs (calculated, ±8 kJ/mol)

A) P3m1, 144.3 Å³ per formula unit, relative energy 0.0 kJ/mol; a = 5.743 Å, c = 5.052 Å
   Mg: 4 O at 1.85–1.95 Å
   Sc: 6 O at 2.12–2.14 Å
   Mo: 6 O at 1.99–2.13 Å, 2 Mo at 2.47 Å
   O: 0 to 1 Mg at 1.85–1.95 Å, 0 to 1 Sc at 2.12–2.14 Å, 2 to 3 Mo at 1.99–2.13 Å

B) Cm, 148.0 Å³ per formula unit, relative energy 48.5 kJ/mol; a = 9.978 Å, b = 5.788 Å, c = 5.376 Å, β = 107.6 °
   Mg: 6 O at 2.06–2.13 Å
   Sc: 4 O at 1.96 Å
   Mo: 6 O at 1.96–2.18 Å, 2 Mo at 2.49–2.51 Å
   O: 0 to 1 Sc at 1.96 Å, 0 to 1 Mg at 2.06–2.13 Å, 2 to 3 Mo at 1.96–2.18 Å

C) P3m1, 150.5 Å³ per formula unit, relative energy 182.0 kJ/mol; a = 5.743 Å, c = 5.269 Å
   Mg: 6 O at 1.98 Å
   Sc: 6 O at 2.14–2.18 Å
   Mo: 6 O at 2.02–2.09 Å, 2 Mo at 2.53 Å
   O: 0 to 1 Mg at 1.98 Å, 2 to 3 Mo at 2.02–2.09 Å, 0 to 1 Sc at 2.14–2.18 Å